# Crystal structures (calculated, machine-learned potential, ±1.2 kcal/mol per atom)

### MgMo2W2Te4Se2S2
Space group P1 (No. 1), 13 atoms in the conventional cell
Cell: a = 3.359 Å, b = 3.359 Å, c = 39.480 Å, α = 88.22 °, β = 89.28 °, γ = 60.00 °
Mg ×1 at 0.2138 0.5507 0.8151; neighbours 1 Se at 2.82 Å, 1 Te at 3.11 Å
Te ×1 at 0.2083 0.6115 0.6416; neighbours 3 W at 2.70 Å
Te ×1 at 0.1908 0.7437 0.3106; neighbours 3 W at 2.69 Å
Te ×1 at 0.2127 0.5751 0.7363; neighbours 3 W at 2.69 Å, 1 Mg at 3.11 Å
Te ×1 at 0.1952 0.7070 0.4052; neighbours 3 W at 2.69 Å
Mo ×1 at 0.5505 0.8430 0.9281; neighbours 6 Se at 2.54 Å
Mo ×1 at 0.2044 0.6548 0.5235; neighbours 6 S at 2.45 Å
W ×1 at 0.8772 0.2599 0.6891; neighbours 6 Te at 2.69 Å, 6 W at 3.36 Å
W ×1 at 0.8597 0.3920 0.3579; neighbours 6 Te at 2.69 Å, 6 W at 3.36 Å
Se ×1 at 0.2190 0.4937 0.9695; neighbours 3 Mo at 2.54 Å
Se ×1 at 0.2153 0.5257 0.8866; neighbours 3 Mo at 2.54 Å, 1 Mg at 2.82 Å
S ×1 at 0.8729 0.3067 0.5615; neighbours 3 Mo at 2.45 Å
S ×1 at 0.8693 0.3363 0.4856; neighbours 3 Mo at 2.45 Å
Volume 385.6 Å³ per formula unit, formation energy -110 kcal/mol

---

### Y2CuIn3
Space group Pmm2 (No. 25), 6 atoms in the conventional cell
Cell: a = 3.587 Å, b = 4.681 Å, c = 8.147 Å
Y ×1 at 0.5000 0.0000 0.0103; neighbours 2 Cu at 3.15 Å, 10 In at 3.27–3.46 Å, 6 Y at 3.59–4.68 Å
Y ×1 at 0.5000 0.5000 0.4949; neighbours 8 In at 3.11–3.32 Å, 4 Cu at 3.25 Å, 6 Y at 3.59–4.68 Å
In ×1 at 0.0000 0.5000 0.8373; neighbours 3 In at 2.81 Å, 6 Y at 3.27–3.32 Å
In ×1 at 0.0000 0.5000 0.1832; neighbours 2 Cu at 2.62 Å, 1 In at 2.82 Å, 6 Y at 3.11–3.27 Å
In ×1 at 0.0000 0.0000 0.6469; neighbours 1 Cu at 2.60 Å, 2 In at 2.81 Å, 6 Y at 3.20–3.46 Å
Cu ×1 at 0.0000 0.0000 0.3275; neighbours 3 In at 2.60–2.62 Å, 6 Y at 3.15–3.25 Å
Volume 136.8 Å³ per formula unit, formation energy -73 kcal/mol

---

### Li2VF6
Space group I4/mmm (No. 139), 18 atoms in the conventional cell
Cell: a = 6.291 Å, c = 5.860 Å
Li ×4 at 0.0000 0.5000 0.7500; neighbours 4 F at 1.93 Å
V ×2 at 0.5000 0.5000 0.5000; neighbours 6 F at 1.73–1.89 Å
F ×8 at 0.5000 0.1989 0.5000; neighbours 1 V at 1.89 Å, 2 Li at 1.93 Å
F ×4 at 0.5000 0.5000 0.7958; neighbours 1 V at 1.73 Å
Volume 116.0 Å³ per formula unit, formation energy -630 kcal/mol
Same arrangement of atoms: Li2MnF6

---

### SnSb3P4O16
Space group P1 (No. 1), 24 atoms in the conventional cell
Cell: a = 5.047 Å, b = 6.681 Å, c = 9.392 Å, α = 90.45 °, β = 90.78 °, γ = 90.54 °
Sn ×1 at 0.6652 0.5113 0.6680; neighbours 5 O at 2.02–2.49 Å
Sb ×1 at 0.3367 0.0039 0.3407; neighbours 4 O at 2.00–2.19 Å
Sb ×1 at 0.1633 0.9905 0.8441; neighbours 4 O at 1.99–2.32 Å
Sb ×1 at 0.8224 0.5024 0.1601; neighbours 4 O at 1.98–2.20 Å
P ×1 at 0.3008 0.5022 0.3893; neighbours 4 O at 1.53–1.55 Å
P ×1 at 0.1924 0.4924 0.8903; neighbours 4 O at 1.53 Å
P ×1 at 0.7984 0.9986 0.1105; neighbours 4 O at 1.52–1.55 Å
P ×1 at 0.7134 0.0064 0.6082; neighbours 4 O at 1.52–1.55 Å
O ×1 at 0.3090 0.4973 0.5524; neighbours 1 P at 1.53 Å, 1 Sn at 2.09 Å
O ×1 at 0.4418 0.6872 0.3313; neighbours 1 P at 1.53 Å, 1 Sb at 2.19 Å
O ×1 at 0.4400 0.3213 0.3247; neighbours 1 P at 1.53 Å, 1 Sb at 2.19 Å
O ×1 at 0.0124 0.9947 0.6475; neighbours 1 P at 1.55 Å, 1 Sb at 1.99 Å
O ×1 at 0.4999 0.0004 0.1475; neighbours 1 P at 1.55 Å, 1 Sb at 2.00 Å
O ×1 at 0.0312 0.6583 0.8170; neighbours 1 P at 1.54 Å, 1 Sb at 2.32 Å, 1 Sn at 2.49 Å
O ×1 at 0.0706 0.2964 0.8343; neighbours 1 P at 1.53 Å, 1 Sb at 2.10 Å
O ×1 at 0.1738 0.5092 0.0529; neighbours 1 P at 1.53 Å, 1 Sb at 2.05 Å
O ×1 at 0.8069 0.9865 0.9459; neighbours 1 P at 1.55 Å, 1 Sb at 2.05 Å
O ×1 at 0.9408 0.1857 0.1657; neighbours 1 P at 1.52 Å, 1 Sb at 2.20 Å
O ×1 at 0.9368 0.8190 0.1757; neighbours 1 P at 1.52 Å, 1 Sb at 2.19 Å
O ×1 at 0.4891 0.5110 0.8594; neighbours 1 P at 1.53 Å, 1 Sn at 2.02 Å
O ×1 at 0.0009 0.5013 0.3497; neighbours 1 P at 1.55 Å, 1 Sb at 1.98 Å
O ×1 at 0.5864 0.1900 0.6748; neighbours 1 P at 1.52 Å, 1 Sn at 2.18 Å
O ×1 at 0.5688 0.8221 0.6651; neighbours 1 P at 1.53 Å, 1 Sn at 2.14 Å
O ×1 at 0.6990 0.0117 0.4447; neighbours 1 P at 1.54 Å, 1 Sb at 2.06 Å
Volume 316.6 Å³ per formula unit, formation energy -1157 kcal/mol